Reactions of solids, 0 K (computed, from a machine-learned potential)

3 AlF3 + 5 PbF2 -> Pb5Al3F19
Formation energies (kJ/mol): AlF3 -1515; PbF2 -672; Pb5Al3F19 -7950.
ΔE = 1×(-7950) − 3×(-1515) − 5×(-672) = -45 ± 19 kJ/mol

Fe2O3 + 2 Rb2O -> Rb4Fe2O5
Formation energies (kJ/mol): Fe2O3 -830; Rb2O -324; Rb4Fe2O5 -1785.
ΔE = 1×(-1785) − 1×(-830) − 2×(-324) = -307 ± 18 kJ/mol

2 Al2O3 + CdO -> CdAl4O7
Formation energies (kJ/mol): Al2O3 -1685; CdO -257; CdAl4O7 -3589.
ΔE = 1×(-3589) − 2×(-1685) − 1×(-257) = 38 ± 19 kJ/mol

ZrS2 + Na2S -> Na2ZrS3
Formation energies (kJ/mol): ZrS2 -504; Na2S -372; Na2ZrS3 -982.
ΔE = 1×(-982) − 1×(-504) − 1×(-372) = -106 ± 13 kJ/mol

MnS + ZnS -> ZnMnS2
Formation energies (kJ/mol): MnS -219; ZnS -202; ZnMnS2 -414.
ΔE = 1×(-414) − 1×(-219) − 1×(-202) = 7 ± 9 kJ/mol

In2O3 + 3 TeO2 -> In2Te3O9
Formation energies (kJ/mol): In2O3 -929; TeO2 -325; In2Te3O9 -1975.
ΔE = 1×(-1975) − 1×(-929) − 3×(-325) = -71 ± 40 kJ/mol

5 Na2O + Cr2O3 -> 2 Na5CrO4
Formation energies (kJ/mol): Na2O -414; Cr2O3 -1133; Na5CrO4 -1606.
ΔE = 2×(-1606) − 5×(-414) − 1×(-1133) = -9 ± 30 kJ/mol

Ag2S + As2S3 -> 2 AgAsS2
Formation energies (kJ/mol): Ag2S -29.8; As2S3 -88.2; AgAsS2 -72.5.
ΔE = 2×(-72.5) − 1×(-29.8) − 1×(-88.2) ≈ -27 ± 18 kJ/mol


Mixtures of solids and their lowest-energy products at 0 K

AlF3 + MnF2: no products of lower energy found

BeSe + SnSe: no products of lower energy found


AlF3 + Xe: no products of lower energy found
SrI2 + PrI3: no products of lower energy found
CCl3 + HoCl3: no products of lower energy found
Ce2Te3 + SrTe: no products of lower energy found


Reactions of solids, 0 K

AlF3 + YN → AlN + YF3   -39 ± 5 kcal/mol
2 Ga2Se3 + 3 HfO2 → 2 Ga2O3 + 3 HfSe2   132 ± 13 kcal/mol
BeS + SrO → BeO + SrS   -57 ± 2 kcal/mol
3 CsF + NdBr3 → 3 CsBr + NdF3   -94 ± 1.7 kcal/mol
3 ZnI2 + 2 NdN → Zn3N2 + 2 NdI3   12 ± 10 kcal/mol
2 LiI + Cs2S → Li2S + 2 CsI   -57 ± 4 kcal/mol
6 CsBr + Lu2O3 → 3 Cs2O + 2 LuBr3   422 ± 7 kcal/mol
4 AgF + ZrTe2 → 2 Ag2Te + ZrF4   -208 ± 8 kcal/mol
Ag2Te + SrCl2 → 2 AgCl + SrTe   54 ± 4 kcal/mol
3 Li2Te + Nd2O3 → 3 Li2O + Nd2Te3   52 ± 10 kcal/mol